# YM4Al8 in I4/mmm (No. 139): M = Cr, Mn, Fe and Cu (calculated, ±5 kJ/mol per atom)

compound  a (Å)  c (Å)  volume per formula unit (Å³)  shortest distance from M (Å)  formation energy from the elements (kJ/mol)
YCr4Al8   8.913  5.080  201.8                         2.54                          -285
YMn4Al8   8.804  5.192  201.2                         2.56                          -432
YFe4Al8   8.698  5.019  189.9                         2.51                          -496
YCu4Al8   8.753  5.129  196.5                         2.55                          -396

---

# YErZ2 in Fm-3m (No. 225): Z = Zn, Cd and Hg

compound  a (Å)  volume per formula unit (Å³)  formation energy from the elements (kJ/mol)
YErZn2    7.073  88.5                          -140
YErCd2    7.374  100.2                         -141
YErHg2    7.298  97.2                          -253